## Relaxed crystal structure (computed, from a machine-learned potential, ±1.2 kcal/mol per atom)

### Hf2CoGa3
Space group Cm (No. 8), 36 atoms in the conventional cell
Cell: a = 12.970 Å, b = 8.082 Å, c = 6.282 Å, β = 118.01 °
Hf ×4 at 0.2185 0.7552 0.9331; neighbours 8 Ga at 2.71–3.07 Å, 3 Co at 3.06–3.24 Å, 6 Hf at 3.21–4.12 Å
Hf ×4 at 0.7780 0.2574 0.4923; neighbours 9 Ga at 2.71–3.66 Å, 3 Co at 2.84–3.30 Å, 6 Hf at 3.21–4.16 Å
Hf ×4 at 0.9977 0.7527 0.0457; neighbours 9 Ga at 2.71–3.35 Å, 3 Co at 2.72–3.28 Å, 6 Hf at 3.26–4.08 Å
Ga ×2 at 0.8361 0.5000 0.8262; neighbours 2 Co at 2.45–2.51 Å, 1 Ga at 2.62 Å, 6 Hf at 2.71–2.78 Å
Ga ×2 at 0.1579 0.5000 0.1496; neighbours 1 Co at 2.45 Å, 2 Ga at 2.58–2.65 Å, 6 Hf at 2.76–2.87 Å
Ga ×2 at 0.3372 0.5000 0.8273; neighbours 1 Co at 2.37 Å, 2 Ga at 2.52–2.60 Å, 6 Hf at 2.74–2.83 Å
Ga ×2 at 0.6563 0.5000 0.1627; neighbours 2 Co at 2.41 Å, 1 Ga at 2.61 Å, 6 Hf at 2.71–2.78 Å
Ga ×4 at 0.0068 0.7608 0.5362; neighbours 3 Co at 2.39–2.51 Å, 3 Ga at 2.54–2.71 Å, 5 Hf at 2.71–3.66 Å
Ga ×2 at 0.3842 0.5000 0.2778; neighbours 4 Ga at 2.54–2.65 Å, 2 Co at 2.65–2.76 Å, 6 Hf at 3.03–3.21 Å
Ga ×2 at 0.1240 0.5000 0.5233; neighbours 5 Ga at 2.52–2.83 Å, 1 Co at 2.52 Å, 6 Hf at 2.95–3.35 Å
Ga ×2 at 0.8772 0.5000 0.2767; neighbours 1 Co at 2.55 Å, 5 Ga at 2.61–2.83 Å, 6 Hf at 2.94–3.29 Å
Co ×2 at 0.0001 0.5000 0.7339; neighbours 6 Ga at 2.45–2.55 Å, 6 Hf at 2.84–3.24 Å
Co ×2 at 0.5004 0.5000 0.7545; neighbours 5 Ga at 2.37–2.65 Å, 1 Co at 2.68 Å, 6 Hf at 2.72–3.30 Å
Co ×2 at 0.6249 0.5000 0.5131; neighbours 5 Ga at 2.42–2.76 Å, 1 Co at 2.68 Å, 6 Hf at 2.84–3.28 Å
Volume 96.9 Å³ per formula unit, formation energy -74 kcal/mol

## Relaxed crystal structures (±0.05 eV per atom)

K2YTiP3O12
Space group P1 (No. 1), 152 atoms in the conventional cell
Cell: a = 10.056 Å, b = 10.118 Å, c = 20.159 Å, α = 89.95 °, β = 89.97 °, γ = 89.96 °
K: neighbours 9 to 15 O at 2.62–3.55 Å
Y: neighbours 6 O at 2.13–2.30 Å
Ti: neighbours 6 O at 1.84–2.03 Å
P: neighbours 4 O at 1.51–1.57 Å
O: neighbours 1 P at 1.51–1.57 Å, 0 to 1 Y at 2.13–2.30 Å, 0 to 3 K at 2.62–3.55 Å, 0 to 1 Ti at 1.84–2.03 Å
Volume 256.4 Å³ per formula unit, formation energy -56.54 eV per formula unit

CrN2
Space group Pm (No. 6), 12 atoms in the conventional cell
Cell: a = 5.226 Å, b = 6.060 Å, c = 5.380 Å, β = 108.63 °
Cr ×1 at 0.0036 0.0000 0.9910; neighbours 4 N at 1.67–1.82 Å
Cr ×1 at 0.5322 0.0000 0.5193; neighbours 4 N at 1.67–1.91 Å
Cr ×1 at 0.9488 0.5000 0.2478; neighbours 4 N at 1.67–1.88 Å
Cr ×1 at 0.5278 0.5000 0.5589; neighbours 4 N at 1.62–1.87 Å
N ×1 at 0.3144 0.5000 0.2653; neighbours 2 Cr at 1.62–1.88 Å
N ×2 at 0.4434 0.2208 0.6589; neighbours 2 Cr at 1.67–1.87 Å
N ×1 at 0.9077 0.0000 0.6580; neighbours 2 Cr at 1.70–1.86 Å
N ×2 at 0.8867 0.7403 0.0873; neighbours 2 Cr at 1.67–1.82 Å
N ×1 at 0.8426 0.5000 0.5314; neighbours 2 Cr at 1.70–1.78 Å
N ×1 at 0.3345 0.0000 0.1528; neighbours 2 Cr at 1.67–1.91 Å
Volume 40.4 Å³ per formula unit, formation energy 1.98 eV per formula unit